## Relaxed crystal structure (computed, ±0.03 eV per atom)

### MgW2S2Cl8
Space group P1 (No. 1), 13 atoms in the conventional cell
Cell: a = 6.217 Å, b = 7.130 Å, c = 7.740 Å, α = 103.83 °, β = 95.19 °, γ = 106.73 °
Mg ×1 at 0.0745 0.2063 0.1967; neighbours 5 Cl at 2.42–2.48 Å, 1 S at 2.81 Å
W ×1 at 0.1491 0.7564 0.2194; neighbours 1 S at 2.11 Å, 5 Cl at 2.28–2.95 Å
W ×1 at 0.8505 0.2476 0.7746; neighbours 1 S at 2.09 Å, 5 Cl at 2.30–2.81 Å
S ×1 at 0.4102 0.0403 0.2941; neighbours 1 W at 2.11 Å, 1 Mg at 2.81 Å
S ×1 at 0.6111 0.9563 0.7010; neighbours 1 W at 2.09 Å
Cl ×1 at 0.8316 0.8516 0.1165; neighbours 1 W at 2.40 Å, 1 Mg at 2.44 Å
Cl ×1 at 0.9962 0.7350 0.4744; neighbours 1 W at 2.28 Å
Cl ×1 at 0.1807 0.6341 0.9111; neighbours 2 W at 2.38–2.81 Å
Cl ×1 at 0.3646 0.5475 0.2911; neighbours 1 W at 2.39 Å, 1 Mg at 2.47 Å
Cl ×1 at 0.6373 0.4409 0.7005; neighbours 1 W at 2.30 Å
Cl ×1 at 0.7944 0.3537 0.0889; neighbours 2 W at 2.46–2.95 Å, 1 Mg at 2.46 Å
Cl ×1 at 0.0301 0.2610 0.5186; neighbours 1 W at 2.37 Å, 1 Mg at 2.48 Å
Cl ×1 at 0.1715 0.1611 0.8965; neighbours 1 Mg at 2.42 Å, 1 W at 2.43 Å
Volume 314.3 Å³ per formula unit, formation energy -13.85 eV per formula unit